## Crystal structures (computed, from a machine-learned potential, ±1.2 kcal/mol per atom)

Er2TiO5
Space group Cc (No. 9), 32 atoms in the conventional cell
Cell: a = 11.621 Å, b = 5.225 Å, c = 7.473 Å, β = 114.79 °
Er ×4 at 0.8620 0.5114 0.2416; neighbours 6 O at 2.15–2.51 Å
Er ×4 at 0.6416 0.0040 0.2587; neighbours 6 O at 2.15–2.53 Å
Ti ×4 at 0.9999 0.0115 0.5170; neighbours 6 O at 1.89–2.25 Å
O ×4 at 0.8319 0.1480 0.3570; neighbours 1 Ti at 1.95 Å, 2 Er at 2.15–2.17 Å
O ×4 at 0.9283 0.3148 0.0405; neighbours 1 Ti at 1.94 Å, 3 Er at 2.21–2.53 Å
O ×4 at 0.6695 0.6451 0.1389; neighbours 1 Ti at 1.97 Å, 2 Er at 2.15 Å
O ×4 at 0.5022 0.3297 0.2457; neighbours 2 Ti at 1.89–2.25 Å, 2 Er at 2.32 Å
O ×4 at 0.5723 0.8194 0.4593; neighbours 1 Ti at 1.95 Å, 3 Er at 2.20–2.51 Å
Volume 103.0 Å³ per formula unit, formation energy −677 kcal/mol

---

AgH3O2
Space group Pbca (No. 61), 48 atoms in the conventional cell
Cell: a = 6.096 Å, b = 11.882 Å, c = 6.274 Å
Ag ×8 at 0.3305 0.4261 0.6657; neighbours 4 O at 2.26–2.60 Å
H ×8 at 0.9282 0.3634 0.4309; neighbours 1 O at 0.99 Å
H ×8 at 0.6023 0.3619 0.2589; neighbours 1 O at 0.99 Å
H ×8 at 0.6414 0.2990 0.5493; neighbours 1 O at 0.98 Å
O ×8 at 0.1659 0.3792 0.9767; neighbours 1 H at 0.98 Å, 3 Ag at 2.26–2.60 Å
O ×8 at 0.0834 0.3487 0.3952; neighbours 2 H at 0.99 Å, 1 Ag at 2.45 Å
Volume 56.8 Å³ per formula unit, formation energy −112 kcal/mol

---

Rh5Ga2As
Space group Pbam (No. 55), 16 atoms in the conventional cell
Cell: a = 5.387 Å, b = 10.140 Å, c = 4.018 Å
Ga ×4 at 0.8817 0.8519 0.0000; neighbours 10 Rh at 2.47–2.99 Å
As ×2 at 0.5000 0.0000 0.5000; neighbours 8 Rh at 2.40–2.69 Å
Rh ×4 at 0.8328 0.6040 0.0000; neighbours 2 As at 2.44 Å, 4 Ga at 2.47–2.99 Å, 7 Rh at 2.77–2.89 Å
Rh ×4 at 0.3637 0.2250 0.5000; neighbours 1 As at 2.40 Å, 4 Ga at 2.53–2.75 Å, 8 Rh at 2.74–3.01 Å
Rh ×2 at 0.0000 0.0000 0.5000; neighbours 4 Ga at 2.59 Å, 2 As at 2.69 Å, 8 Rh at 2.88–3.01 Å
Volume 109.7 Å³ per formula unit, formation energy −107 kcal/mol


## Crystal structures (±0.05 eV/atom)

TiPN3
Space group Amm2 (No. 38), 10 atoms in the conventional cell
Cell: a = 2.819 Å, b = 5.309 Å, c = 8.448 Å
Ti ×2 at 0.5000 0.5000 0.9225
P ×2 at 0.0000 0.5000 0.5745
N ×4 at 0.0000 0.7452 0.9725
N ×2 at 0.5000 0.5000 0.6861
Volume 63.2 Å³ per formula unit, formation energy -0.778 eV/atom

Cu3Ti2Te3O16
Space group Cm (No. 8), 48 atoms in the conventional cell
Cell: a = 10.950 Å, b = 5.850 Å, c = 9.070 Å, β = 92.97 °
Ti ×2 at 0.3580 0.0000 0.4648
Ti ×2 at 0.1931 0.5000 0.0076
Cu ×4 at 0.4263 0.2498 0.1955
Cu ×2 at 0.3159 0.5000 0.7063
Te ×2 at 0.1780 0.0000 0.2188
Te ×4 at 0.0682 0.7503 0.7175
O ×4 at 0.4121 0.2518 0.6171
O ×2 at 0.4740 0.0000 0.3417
O ×2 at 0.3264 0.0000 0.1120
O ×2 at 0.0185 0.0000 0.2914
O ×2 at 0.0123 0.0000 0.8382
O ×4 at 0.2513 0.2114 0.3615
O ×2 at 0.3429 0.5000 0.0804
O ×2 at 0.1300 0.0000 0.6018
O ×4 at 0.2208 0.7202 0.8216
O ×2 at 0.1162 0.5000 0.5909
O ×4 at 0.1186 0.7488 0.0954
O ×2 at 0.0154 0.5000 0.8461
Volume 290.1 Å³ per formula unit, formation energy -1.450 eV/atom

CaMn2S5
Space group Pmmn (No. 59), 16 atoms in the conventional cell, origin choice 2
Cell: a = 4.056 Å, b = 13.443 Å, c = 6.749 Å
Ca ×2 at 0.2500 0.7500 0.9255
Mn ×4 at 0.7500 0.5987 0.4902
S ×2 at 0.2500 0.2500 0.3518
S ×4 at 0.2500 0.5536 0.6664
S ×4 at 0.7500 0.8291 0.1687
Volume 184.0 Å³ per formula unit, formation energy -1.034 eV/atom